Relaxed crystal structure (computed, from a machine-learned potential, ±5 kJ/mol per atom)

MnTc2Sb
Space group Fm-3m (No. 225), 16 atoms in the conventional cell
Cell: a = 6.209 Å
Mn ×4 at 0.0000 0.5000 0.5000; neighbours 8 Tc at 2.69 Å, 6 Sb at 3.10 Å
Tc ×8 at 0.7500 0.2500 0.2500; neighbours 4 Sb at 2.69 Å, 4 Mn at 2.69 Å, 6 Tc at 3.10 Å
Sb ×4 at 0.0000 0.0000 0.5000; neighbours 8 Tc at 2.69 Å, 6 Mn at 3.10 Å
Volume 59.9 Å³ per formula unit, formation energy −46 kJ/mol
Same arrangement of atoms: Yb2RhAg, TiFe2As, HfRh2Zn, ScNi2Ga

* * *

Relaxed crystal structure (±3 kJ/mol per atom)

Mn2SbTe
Space group Pmn2_1 (No. 31), 8 atoms in the conventional cell
Cell: a = 3.883 Å, b = 7.231 Å, c = 6.873 Å
Mn ×2; neighbours 3 Sb at 2.88–2.90 Å, 3 Te at 2.90 Å
Mn ×2; neighbours 3 Te at 2.88–2.90 Å, 3 Sb at 2.89–2.92 Å
Sb ×2; neighbours 6 Mn at 2.88–2.92 Å
Te ×2; neighbours 6 Mn at 2.88–2.91 Å
Volume 96.5 Å³ per formula unit, formation energy -29 kJ/mol